Lowest-energy products of mixtures of solids, 0 K (computed, from a machine-learned potential)

Ca3N2 + 2 Er -> 3 Ca + 2 ErN   −83 ± 14 kcal/mol
ZrBr4 + GeBr4: no products of lower energy found
3 As2O5 + 10 Ga -> 6 As + 5 Ga2O3   −659 ± 14 kcal/mol
CoCl2 + Mn -> Co + MnCl2   −43 ± 1.8 kcal/mol

* * *

Cr2O3 + SiO2: no products of lower energy found
3 MoCl4 + 6 Cu = 5 CuCl + CuMo3Cl7   −376 ± 40 kJ/mol
TlCl + Au: no products of lower energy found
Bi2Se3 + Sc2Se3: no products of lower energy found
Na2S + W: no products of lower energy found
3 Pr2Te3 + Sb2Te3 = 2 Sb + 6 PrTe2   −70 ± 70 kJ/mol

* * *

2 ThSe2 + 2 Ti ⟶ Th2Se3 + Ti2Se   -0.61 ± 0.3 eV
FeI2 + NbI5: no products of lower energy found

* * *

3 CoF2 + 2 Ce -> 3 Co + 2 CeF3
Formation energies (kcal/mol): CoF2 -161; Ce 0; Co 0; CeF3 -409.
ΔE = 3×(0) + 2×(-409) − 3×(-161) − 2×(0) = -335 ± 5 kcal/mol

ScF3 + CeF4: no products of lower energy found

ThSe2 + 2 Ca -> Th + 2 CaSe
Formation energies (kcal/mol): ThSe2 -140; Ca 0; Th 0; CaSe -107.
ΔE = 1×(0) + 2×(-107) − 1×(-140) − 2×(0) = -74 ± 4 kcal/mol

RuCl3 + PrCl3: no products of lower energy found

UTe3 + 2 Ce -> U + Ce2Te3
Formation energies (kcal/mol): UTe3 -78; Ce 0; U 0; Ce2Te3 -204.
ΔE = 1×(0) + 1×(-204) − 1×(-78) − 2×(0) = -126 ± 5 kcal/mol

CeSe2 + MnSe: no products of lower energy found

* * *

NdCl3 + SrCl2: no products of lower energy found
Ga2Se3 + PbSe2 = Se + PbGa2Se4   -0.12 ± 0.3 eV

* * *

DyBr3 + Nb: no products of lower energy found
IrCl3 + 3 Cs = Ir + 3 CsCl   −257 ± 3 kcal/mol